Relaxed crystal structures (computed, machine-learned potential, ±5 kJ/mol per atom)

### Sr4TiN4
Space group P-1 (No. 2), 18 atoms in the conventional cell
Cell: a = 6.280 Å, b = 6.408 Å, c = 9.225 Å, α = 72.47 °, β = 80.23 °, γ = 68.09 °
Sr ×2 at 0.7837 0.5667 0.1626
Sr ×2 at 0.7288 0.2196 0.9702
Sr ×2 at 0.7248 0.4895 0.5689
Sr ×2 at 0.2264 0.9593 0.6180
Ti ×2 at 0.7250 0.8462 0.7553
N ×2 at 0.9629 0.7116 0.6105
N ×2 at 0.9063 0.8212 0.9171
N ×2 at 0.5356 0.6479 0.8085
N ×2 at 0.4721 0.8351 0.3484
Volume 163.8 Å³ per formula unit, formation energy -900 kJ/mol

### Sr3Ti2N4
Space group C2/c (No. 15), 36 atoms in the conventional cell
Cell: a = 11.505 Å, b = 8.785 Å, c = 5.726 Å, β = 92.44 °
Sr ×8 at 0.6138 0.3650 0.0443
Sr ×4 at 0.5000 0.1042 0.7500
Ti ×8 at 0.2959 0.8822 0.5856
N ×8 at 0.6298 0.3223 0.5311
N ×8 at 0.3312 0.9312 0.9142
Volume 144.6 Å³ per formula unit, formation energy -899 kJ/mol

### Sr7TiN6
Space group Pbcn (No. 60), 56 atoms in the conventional cell
Cell: a = 11.586 Å, b = 6.612 Å, c = 13.830 Å
Sr ×8 at 0.0371 0.2343 0.4774
Sr ×8 at 0.2334 0.3427 0.1269
Sr ×8 at 0.2948 0.1086 0.3800
Sr ×4 at 0.0000 0.9416 0.2500
Ti ×4 at 0.0000 0.4353 0.2500
N ×8 at 0.1268 0.2599 0.2916
N ×8 at 0.1653 0.0921 0.0022
N ×8 at 0.4459 0.1077 0.1461
Volume 264.9 Å³ per formula unit, formation energy -1199 kJ/mol